# Crystal structures (computed, ±5 kJ/mol per atom)

Pr6O11
Space group P2_1/c (No. 14), 68 atoms in the conventional cell
Cell: a = 6.642 Å, b = 11.519 Å, c = 12.744 Å, β = 100.02 °
Pr ×4 at 0.6401 0.6678 0.3754; neighbours 8 O at 2.37–2.53 Å
Pr ×4 at 0.1303 0.3493 0.8764; neighbours 7 O at 2.19–2.39 Å
Pr ×4 at 0.4105 0.6673 0.6271; neighbours 7 O at 2.18–2.40 Å
Pr ×4 at 0.3754 0.0022 0.6323; neighbours 8 O at 2.34–2.57 Å
Pr ×4 at 0.1357 0.9859 0.8817; neighbours 7 O at 2.23–2.46 Å
Pr ×4 at 0.1347 0.8333 0.3920; neighbours 7 O at 2.17–2.42 Å
O ×4 at 0.5816 0.8369 0.6842; neighbours 4 Pr at 2.19–2.40 Å
O ×4 at 0.6637 0.1736 0.0484; neighbours 4 Pr at 2.21–2.39 Å
O ×4 at 0.4091 0.8319 0.2983; neighbours 4 Pr at 2.18–2.52 Å
O ×4 at 0.7412 0.8365 0.0759; neighbours 4 Pr at 2.23–2.53 Å
O ×4 at 0.8178 0.6617 0.9412; neighbours 4 Pr at 2.29–2.37 Å
O ×4 at 0.8272 0.4833 0.4228; neighbours 4 Pr at 2.23–2.48 Å
O ×4 at 0.1774 0.6780 0.0843; neighbours 4 Pr at 2.21–2.48 Å
O ×4 at 0.9713 0.8169 0.8068; neighbours 4 Pr at 2.22–2.51 Å
O ×4 at 0.9630 0.5191 0.7968; neighbours 4 Pr at 2.28–2.57 Å
O ×4 at 0.6917 0.0118 0.5557; neighbours 4 Pr at 2.17–2.47 Å
O ×4 at 0.4298 0.5038 0.3200; neighbours 4 Pr at 2.23–2.38 Å
Volume 240.0 Å³ per formula unit, formation energy -5659 kJ/mol

HoTmCu2
Space group Fm-3m (No. 225), 16 atoms in the conventional cell
Cell: a = 6.825 Å
Ho ×4 at 0.5000 0.5000 0.5000; neighbours 8 Cu at 2.96 Å, 6 Tm at 3.41 Å
Tm ×4 at 0.0000 0.0000 0.0000; neighbours 8 Cu at 2.96 Å, 6 Ho at 3.41 Å
Cu ×8 at 0.2500 0.2500 0.2500; neighbours 4 Tm at 2.96 Å, 4 Ho at 2.96 Å
Volume 79.5 Å³ per formula unit, formation energy -98 kJ/mol
Same arrangement of atoms: Mg2CePr, CeNdHg2

SiO2
Space group P-1 (No. 2), 192 atoms in the conventional cell
Cell: a = 12.849 Å, b = 12.852 Å, c = 25.227 Å, α = 90.04 °, β = 90.06 °, γ = 90.19 °
Si: neighbours 4 O at 1.59–1.62 Å
O: neighbours 2 Si at 1.59–1.62 Å
Volume 65.1 Å³ per formula unit, formation energy -910 kJ/mol

K2NaAuBr6
Space group Fm-3m (No. 225), 40 atoms in the conventional cell
Cell: a = 10.735 Å
K ×8 at 0.7500 0.2500 0.2500; neighbours 12 Br at 3.80 Å
Na ×4 at 0.5000 0.0000 0.0000; neighbours 6 Br at 2.78 Å
Au ×4 at 0.0000 0.5000 0.5000; neighbours 6 Br at 2.59 Å
Br ×24 at 0.2412 0.0000 0.0000; neighbours 1 Au at 2.59 Å, 1 Na at 2.78 Å, 4 K at 3.80 Å
Volume 309.3 Å³ per formula unit, formation energy -1007 kJ/mol
Same arrangement of atoms: Rb2CuYCl6, Ba2PuTiO6, K2CuLuCl6, Cs2CuYI6

LuAuSi
Space group P-6m2 (No. 187), 6 atoms in the conventional cell
Cell: a = 4.260 Å, c = 7.107 Å
Lu ×1 at 0.0000 0.0000 0.5000; neighbours 6 Au at 2.91 Å, 6 Si at 3.20 Å, 8 Lu at 3.55–4.26 Å
Lu ×1 at 0.0000 0.0000 0.0000; neighbours 6 Si at 2.88 Å, 6 Au at 3.17 Å, 8 Lu at 3.55–4.26 Å
Si ×2 at 0.3333 0.6667 0.2121; neighbours 3 Au at 2.51 Å, 6 Lu at 2.88–3.20 Å
Au ×2 at 0.6667 0.3333 0.7181; neighbours 3 Si at 2.51 Å, 6 Lu at 2.91–3.17 Å, 1 Au at 3.10 Å
Volume 55.8 Å³ per formula unit, formation energy -232 kJ/mol

KMgNbO3
Space group R3m (No. 160), 18 atoms in the conventional cell
Cell: a = 5.590 Å, c = 8.584 Å
K ×3 at 0.3333 0.6667 0.0548; neighbours 9 O at 2.52–2.95 Å
Mg ×3 at 0.3333 0.6667 0.3683; neighbours 3 O at 1.94 Å
Nb ×3 at 0.3333 0.6667 0.6763; neighbours 6 O at 2.11–2.20 Å
O ×9 at 0.8306 0.6613 0.1648; neighbours 1 Mg at 1.94 Å, 2 Nb at 2.11–2.20 Å, 3 K at 2.52–2.95 Å
Volume 77.4 Å³ per formula unit, formation energy -1087 kJ/mol
Same arrangement of atoms: BaMgMoO3, MgEuTiO3, LiEuTcO3, LiYbNbO3

AlBiW2O8
Space group P2/c (No. 13), 24 atoms in the conventional cell
Cell: a = 4.899 Å, b = 5.917 Å, c = 10.765 Å, β = 109.64 °
Al ×2 at 0.0000 0.7808 0.2500; neighbours 4 O at 1.78 Å
Bi ×2 at 0.5000 0.3810 0.2500; neighbours 6 O at 2.23–2.51 Å
W ×4 at 0.7136 0.1305 0.9866; neighbours 6 O at 1.79–2.09 Å, 1 W at 2.69 Å
O ×4 at 0.3051 0.3693 0.4152; neighbours 1 W at 1.79 Å, 1 Bi at 2.28 Å
O ×4 at 0.8494 0.8808 0.9086; neighbours 2 W at 1.93–2.06 Å, 1 Bi at 2.51 Å
O ×4 at 0.7974 0.6650 0.3451; neighbours 1 Al at 1.79 Å, 1 W at 2.09 Å, 1 Bi at 2.23 Å
O ×4 at 0.3003 0.9148 0.3688; neighbours 1 Al at 1.78 Å, 2 W at 2.01–2.03 Å
Volume 147.0 Å³ per formula unit, formation energy -2464 kJ/mol

CeSe2
Space group P1 (No. 1), 48 atoms in the conventional cell
Cell: a = 4.291 Å, b = 20.168 Å, c = 21.886 Å, α = 83.44 °, β = 85.15 °, γ = 86.72 °
Ce ×1 at 0.1362 0.2426 0.6106; neighbours 6 Se at 2.87–3.05 Å
Ce ×1 at 0.8633 0.7543 0.3852; neighbours 6 Se at 2.84–3.08 Å
Ce ×1 at 0.6036 0.4300 0.5863; neighbours 7 Se at 2.74–2.98 Å
Ce ×1 at 0.4129 0.5690 0.4107; neighbours 7 Se at 2.85–3.10 Å
Ce ×1 at 0.9862 0.2562 0.9463; neighbours 6 Se at 2.86–2.98 Å
Ce ×1 at 0.0037 0.7469 0.0471; neighbours 6 Se at 2.86–3.10 Å
Ce ×1 at 0.1167 0.0706 0.7543; neighbours 6 Se at 2.83–3.12 Å
Ce ×1 at 0.8749 0.9285 0.2433; neighbours 6 Se at 2.83–3.11 Å
Ce ×1 at 0.4532 0.4399 0.9201; neighbours 7 Se at 2.77–3.26 Å
Ce ×1 at 0.5878 0.5599 0.0793; neighbours 7 Se at 2.69–3.05 Å
Ce ×1 at 0.7499 0.0520 0.5831; neighbours 7 Se at 2.83–3.12 Å
Ce ×1 at 0.2308 0.9491 0.4180; neighbours 7 Se at 2.75–3.03 Å
Ce ×1 at 0.5179 0.0727 0.9258; neighbours 8 Se at 2.82–3.32 Å
Ce ×1 at 0.4649 0.9306 0.0735; neighbours 8 Se at 2.90–3.31 Å
Ce ×1 at 0.9996 0.4823 0.7488; neighbours 6 Se at 2.91–3.05 Å
Ce ×1 at 0.0143 0.5159 0.2508; neighbours 6 Se at 2.88–3.05 Å
Se ×1 at 0.9101 0.4419 0.0197; neighbours 1 Se at 2.45 Å, 3 Ce at 3.05 Å
Se ×1 at 0.1435 0.5497 0.9869; neighbours 1 Se at 2.45 Å, 3 Ce at 2.93–3.01 Å
Se ×1 at 0.9946 0.1706 0.5031; neighbours 1 Se at 2.39 Å, 2 Ce at 2.98–3.02 Å
Se ×1 at 0.0016 0.8307 0.4923; neighbours 1 Se at 2.38 Å, 2 Ce at 2.90–3.06 Å
Se ×1 at 0.6037 0.0022 0.8209; neighbours 3 Ce at 2.82–2.87 Å
Se ×1 at 0.3829 0.0013 0.1831; neighbours 3 Ce at 2.83–2.91 Å
Se ×1 at 0.1012 0.5247 0.5409; neighbours 1 Se at 2.40 Å, 3 Ce at 2.96–3.10 Å
Se ×1 at 0.9139 0.4675 0.4617; neighbours 1 Se at 2.40 Å, 3 Ce at 2.97–3.10 Å
Se ×1 at 0.4596 0.5366 0.8195; neighbours 3 Ce at 2.77–2.94 Å
Se ×1 at 0.5548 0.4626 0.1742; neighbours 3 Ce at 2.69–3.01 Å
Se ×1 at 0.0318 0.9663 0.9675; neighbours 1 Se at 2.38 Å, 4 Ce at 3.09–3.27 Å
Se ×1 at 0.9375 0.0510 0.0353; neighbours 1 Se at 2.38 Å, 4 Ce at 3.09–3.32 Å
Se ×1 at 0.6286 0.1561 0.6787; neighbours 5 Ce at 3.04–3.12 Å
Se ×1 at 0.3607 0.8493 0.3245; neighbours 5 Ce at 3.03–3.11 Å
Se ×1 at 0.6455 0.3062 0.5380; neighbours 3 Ce at 2.81–2.90 Å
Se ×1 at 0.3508 0.6986 0.4605; neighbours 3 Ce at 2.84–2.94 Å
Se ×1 at 0.5132 0.5305 0.6611; neighbours 3 Ce at 2.74–3.00 Å
Se ×1 at 0.5004 0.4646 0.3323; neighbours 3 Ce at 2.85–2.93 Å
Se ×1 at 0.6942 0.9294 0.5111; neighbours 1 Se at 2.38 Å, 3 Ce at 2.94–3.11 Å
Se ×1 at 0.2948 0.0705 0.4843; neighbours 1 Se at 2.39 Å, 3 Ce at 3.01–3.06 Å
Se ×1 at 0.4320 0.3081 0.0213; neighbours 1 Se at 2.40 Å, 3 Ce at 2.93–3.26 Å
Se ×1 at 0.5237 0.6677 0.9904; neighbours 3 Ce at 2.76–3.10 Å
Se ×1 at 0.0277 0.1555 0.8632; neighbours 4 Ce at 2.86–3.08 Å
Se ×1 at 0.9561 0.8482 0.1369; neighbours 4 Ce at 2.95–2.98 Å
Se ×1 at 0.0004 0.3715 0.8558; neighbours 4 Ce at 2.88–3.05 Å
Se ×1 at 0.0319 0.6242 0.1412; neighbours 4 Ce at 2.87–3.05 Å
Se ×1 at 0.2232 0.9905 0.6559; neighbours 3 Ce at 2.83–2.91 Å
Se ×1 at 0.7623 0.0075 0.3488; neighbours 3 Ce at 2.75–2.94 Å
Se ×1 at 0.0764 0.3710 0.6655; neighbours 4 Ce at 2.90–3.04 Å
Se ×1 at 0.9354 0.6298 0.3283; neighbours 4 Ce at 2.92–3.00 Å
Se ×1 at 0.4806 0.1886 0.0226; neighbours 1 Se at 2.40 Å, 3 Ce at 2.93–3.32 Å
Se ×1 at 0.5110 0.8267 0.9911; neighbours 3 Ce at 2.86–2.90 Å
Volume 117.0 Å³ per formula unit, formation energy -478 kJ/mol